Crystal structures (calculated, ±1.2 kcal/mol per atom)

### Na2Ba2H2B10O19
Space group C2 (No. 5), 70 atoms in the conventional cell
Cell: a = 11.393 Å, b = 6.649 Å, c = 9.296 Å, β = 93.63 °
Ba ×4 at 0.6686 0.0029 0.3937; neighbours 11 O at 2.69–2.99 Å
Na ×2 at 0.5000 0.1954 0.0000; neighbours 6 O at 2.36–2.57 Å
Na ×2 at 0.5000 0.7115 0.0000; neighbours 6 O at 2.46–2.69 Å
B ×4 at 0.7479 0.9423 0.9716; neighbours 3 O at 1.36–1.38 Å
B ×4 at 0.6635 0.9839 0.7237; neighbours 4 O at 1.46–1.50 Å
B ×4 at 0.8827 0.9412 0.7698; neighbours 4 O at 1.44–1.51 Å
B ×4 at 0.5324 0.6736 0.6726; neighbours 3 O at 1.35–1.38 Å
B ×4 at 0.5525 0.3074 0.6362; neighbours 4 O at 1.45–1.49 Å
H ×4 at 0.2126 0.8378 0.8286; neighbours 1 O at 0.98 Å
O ×4 at 0.4306 0.6458 0.7405; neighbours 2 B at 1.37–1.50 Å, 1 Na at 2.53 Å, 1 Ba at 2.88 Å
O ×4 at 0.9054 0.0190 0.3779; neighbours 2 B at 1.35–1.49 Å, 1 Ba at 2.71 Å
O ×4 at 0.8595 0.9425 0.9282; neighbours 2 B at 1.36–1.51 Å, 2 Na at 2.36–2.46 Å
O ×4 at 0.7743 0.8948 0.6863; neighbours 2 B at 1.45 Å, 2 Ba at 2.80–2.99 Å
O ×4 at 0.6492 0.9685 0.8828; neighbours 2 B at 1.36–1.50 Å, 2 Na at 2.57–2.69 Å
O ×4 at 0.2726 0.9149 0.8853; neighbours 1 H at 0.98 Å, 1 B at 1.38 Å, 1 Ba at 2.78 Å
O ×4 at 0.4712 0.2902 0.7515; neighbours 2 B at 1.44–1.47 Å, 1 Na at 2.40 Å, 1 Ba at 2.78 Å
O ×4 at 0.6599 0.1921 0.6749; neighbours 2 B at 1.46 Å, 2 Ba at 2.91–2.94 Å
O ×4 at 0.5655 0.8703 0.6500; neighbours 2 B at 1.38–1.48 Å, 2 Ba at 2.81–2.86 Å
O ×2 at 0.5000 0.2333 0.5000; neighbours 2 B at 1.45 Å, 2 Ba at 2.69 Å
Volume 351.4 Å³ per formula unit, formation energy −2197 kcal/mol

### Ba5H4B20O38
Space group P2 (No. 3), 67 atoms in the conventional cell
Cell: a = 9.496 Å, b = 6.681 Å, c = 11.642 Å, β = 94.30 °
Ba ×1 at 0.0000 0.9677 0.5000; neighbours 11 O at 2.61–3.45 Å
Ba ×2 at 0.6116 0.2324 0.1944; neighbours 10 O at 2.62–3.04 Å
Ba ×2 at 0.3815 0.7471 0.3275; neighbours 11 O at 2.72–3.05 Å
B ×2 at 0.7099 0.7295 0.3517; neighbours 4 O at 1.46–1.49 Å
B ×2 at 0.6326 0.0568 0.4614; neighbours 4 O at 1.45–1.50 Å
B ×2 at 0.0445 0.2149 0.1971; neighbours 3 O at 1.36–1.39 Å
B ×2 at 0.9274 0.7190 0.2494; neighbours 3 O at 1.34–1.39 Å
B ×2 at 0.6744 0.4221 0.4875; neighbours 3 O at 1.36–1.38 Å
B ×2 at 0.7014 0.6928 0.1375; neighbours 4 O at 1.44–1.49 Å
B ×2 at 0.3417 0.9272 0.0211; neighbours 3 O at 1.36–1.39 Å
B ×2 at 0.2389 0.1934 0.3526; neighbours 4 O at 1.46–1.50 Å
B ×2 at 0.2864 0.2279 0.1455; neighbours 4 O at 1.44–1.50 Å
B ×2 at 0.3273 0.5733 0.0603; neighbours 3 O at 1.35–1.41 Å
H ×2 at 0.8932 0.2338 0.0785; neighbours 1 O at 0.97 Å
H ×2 at 0.1028 0.7514 0.1775; neighbours 1 O at 0.97 Å
O ×2 at 0.8662 0.7152 0.3517; neighbours 2 B at 1.36–1.49 Å, 1 Ba at 2.67 Å
O ×2 at 0.9016 0.2192 0.1618; neighbours 1 H at 0.97 Å, 1 B at 1.39 Å, 1 Ba at 2.81 Å
O ×2 at 0.6260 0.2685 0.4193; neighbours 2 B at 1.36–1.50 Å, 1 Ba at 2.62 Å
O ×2 at 0.0856 0.1945 0.3108; neighbours 2 B at 1.36–1.50 Å, 1 Ba at 2.84 Å
O ×2 at 0.6450 0.6406 0.2449; neighbours 2 B at 1.44–1.47 Å, 2 Ba at 2.80–2.84 Å
O ×2 at 0.3095 0.7733 0.0954; neighbours 2 B at 1.39–1.41 Å, 1 Ba at 2.74 Å
O ×2 at 0.2559 0.0429 0.4436; neighbours 2 B at 1.46 Å, 2 Ba at 2.61–2.72 Å
O ×1 at 0.5000 0.9855 0.5000; neighbours 2 B at 1.45 Å, 2 Ba at 2.74 Å
O ×2 at 0.6675 0.9387 0.3606; neighbours 2 B at 1.46 Å, 3 Ba at 2.78–3.45 Å
O ×2 at 0.1363 0.2291 0.1131; neighbours 2 B at 1.36–1.45 Å
O ×2 at 0.0738 0.7366 0.2548; neighbours 1 H at 0.97 Å, 1 B at 1.39 Å, 2 Ba at 2.98–3.36 Å
O ×2 at 0.8542 0.7146 0.1462; neighbours 2 B at 1.34–1.45 Å
O ×2 at 0.6618 0.6186 0.4516; neighbours 2 B at 1.38–1.48 Å, 2 Ba at 2.77–3.05 Å
O ×2 at 0.2742 0.3936 0.4011; neighbours 2 B at 1.36–1.48 Å, 1 Ba at 2.74 Å
O ×2 at 0.6654 0.5316 0.0523; neighbours 2 B at 1.35–1.49 Å, 1 Ba at 2.67 Å
O ×2 at 0.6377 0.8811 0.0901; neighbours 2 B at 1.36–1.49 Å, 1 Ba at 2.66 Å
O ×2 at 0.3585 0.1202 0.0554; neighbours 2 B at 1.36–1.48 Å, 2 Ba at 2.89–3.04 Å
O ×2 at 0.3244 0.1421 0.2572; neighbours 2 B at 1.44–1.46 Å, 2 Ba at 2.80–2.94 Å
O ×2 at 0.3415 0.4388 0.1474; neighbours 2 B at 1.35–1.50 Å, 2 Ba at 2.93–2.94 Å
O ×1 at 0.0000 0.4206 0.5000; neighbours 1 Ba at 3.03 Å
Volume 736.6 Å³ per formula unit, formation energy −4179 kcal/mol

### BaH12B12O6
Space group C2/c (No. 15), 124 atoms in the conventional cell
Cell: a = 15.179 Å, b = 6.768 Å, c = 12.493 Å, β = 90.11 °
Ba ×4 at 0.5000 0.5012 0.2500; neighbours 8 H at 2.71–2.79 Å, 6 O at 3.08–3.58 Å, 12 B at 3.32–3.65 Å
B ×8 at 0.5359 0.2360 0.9991; neighbours 1 H at 1.19 Å, 5 B at 1.76–1.78 Å, 2 Ba at 3.62–3.65 Å
B ×8 at 0.5444 0.0857 0.1142; neighbours 1 H at 1.19 Å, 5 B at 1.77 Å, 1 Ba at 3.35 Å
B ×8 at 0.9544 0.4182 0.1142; neighbours 1 H at 1.19 Å, 5 B at 1.76 Å, 1 Ba at 3.36 Å
B ×8 at 0.9399 0.6608 0.9282; neighbours 1 H at 1.20 Å, 5 B at 1.77 Å, 1 Ba at 3.32 Å
B ×8 at 0.6112 0.0353 0.0008; neighbours 1 H at 1.18 Å, 5 B at 1.77 Å
B ×8 at 0.5609 0.8362 0.9305; neighbours 1 H at 1.20 Å, 5 B at 1.77–1.78 Å, 1 Ba at 3.34 Å
H ×8 at 0.5622 0.4022 0.9979; neighbours 1 B at 1.19 Å
H ×8 at 0.5764 0.1443 0.1955; neighbours 1 B at 1.19 Å, 1 Ba at 2.77 Å
H ×8 at 0.9220 0.3607 0.1953; neighbours 1 B at 1.19 Å, 1 Ba at 2.79 Å
H ×8 at 0.8958 0.7744 0.8775; neighbours 1 B at 1.20 Å, 1 Ba at 2.71 Å
H ×8 at 0.6885 0.0597 0.0020; neighbours 1 B at 1.18 Å
H ×8 at 0.6055 0.7202 0.8820; neighbours 1 B at 1.20 Å, 1 Ba at 2.74 Å
O ×8 at 0.7348 0.5080 0.2235; neighbours 2 O at 1.27 Å, 1 Ba at 3.58 Å
O ×8 at 0.6948 0.5814 0.3040; neighbours 1 O at 1.28 Å, 1 Ba at 3.08 Å
O ×8 at 0.6862 0.5745 0.6543; neighbours 1 O at 1.27 Å, 1 Ba at 3.11 Å
Volume 320.9 Å³ per formula unit, formation energy −150 kcal/mol

### BaH10B2O9
Space group P1 (No. 1), 88 atoms in the conventional cell
Cell: a = 6.835 Å, b = 7.876 Å, c = 17.607 Å, α = 91.88 °, β = 96.95 °, γ = 96.07 °
Ba: neighbours 8 to 10 O at 2.57–3.63 Å
B: neighbours 3 O at 1.31–1.42 Å
H: neighbours 0 to 1 O at 0.96–1.00 Å
O: neighbours 0 to 2 H at 0.96–1.00 Å, 0 to 2 Ba at 2.57–3.63 Å, 0 to 1 B at 1.31–1.42 Å
Volume 233.7 Å³ per formula unit, formation energy −714 kcal/mol

### BaH8B2O8
Space group P2_1/c (No. 14), 152 atoms in the conventional cell
Cell: a = 9.077 Å, b = 17.000 Å, c = 12.989 Å, β = 120.01 °
Ba ×4 at 0.8684 0.7524 0.7529; neighbours 7 O at 2.65–3.14 Å, 2 H at 2.87–3.02 Å
Ba ×4 at 0.3829 0.6532 0.2007; neighbours 8 O at 2.58–3.55 Å, 4 H at 2.83–3.05 Å
B ×4 at 0.9321 0.5510 0.6401; neighbours 3 O at 1.36 Å
B ×4 at 0.7019 0.7418 0.4752; neighbours 1 O at 1.25 Å
B ×4 at 0.4006 0.5184 0.8197; neighbours 3 O at 1.33–1.41 Å
B ×4 at 0.1906 0.8661 0.0646; neighbours 1 H at 1.20 Å, 2 O at 1.35 Å
H ×4 at 0.1387 0.6047 0.7587; neighbours 1 O at 0.99 Å
H ×4 at 0.1161 0.4714 0.7372; neighbours 1 O at 1.00 Å
H ×4 at 0.6720 0.3468 0.2695; neighbours 1 O at 1.01 Å
H ×4 at 0.9956 0.4149 0.8341; neighbours 1 O at 0.96 Å
H ×4 at 0.2911 0.7595 0.3491; neighbours 1 Ba at 3.05 Å
H ×4 at 0.5152 0.7498 0.5749; neighbours 2 Ba at 2.87–2.97 Å
H ×4 at 0.3904 0.0427 0.6881; neighbours 1 O at 0.98 Å
H ×4 at 0.8892 0.1165 0.5689; neighbours 1 O at 0.98 Å
H ×4 at 0.4902 0.7775 0.1087; neighbours 2 Ba at 2.83–3.02 Å
H ×4 at 0.9678 0.6373 0.0569; neighbours 1 O at 1.00 Å
H ×4 at 0.8124 0.0655 0.9139; neighbours 1 B at 1.20 Å
H ×4 at 0.7150 0.3923 0.0718; neighbours 1 O at 0.98 Å
H ×4 at 0.7408 0.5165 0.4902; neighbours 1 O at 0.96 Å
H ×4 at 0.6765 0.8388 0.3358; neighbours 1 O at 0.98 Å
H ×4 at 0.2624 0.7218 0.3626; neighbours 1 Ba at 3.05 Å
H ×4 at 0.0628 0.8921 0.9014; neighbours 1 O at 0.99 Å
O ×4 at 0.0070 0.5242 0.3260; neighbours 1 H at 1.00 Å, 1 B at 1.38 Å
O ×4 at 0.0162 0.6159 0.7050; neighbours 1 H at 0.99 Å, 1 B at 1.37 Å, 1 Ba at 2.90 Å
O ×4 at 0.4108 0.5744 0.4200; neighbours 1 O at 1.21 Å, 1 Ba at 3.04 Å
O ×4 at 0.5396 0.4165 0.4756; neighbours 1 O at 1.21 Å
O ×4 at 0.1067 0.6566 0.4485; neighbours 1 H at 0.99 Å, 1 B at 1.36 Å, 1 Ba at 2.83 Å
O ×4 at 0.6354 0.7405 0.3646; neighbours 1 B at 1.25 Å, 2 Ba at 2.67–3.11 Å
O ×4 at 0.2185 0.4369 0.4620; neighbours 1 H at 0.96 Å, 1 B at 1.36 Å
O ×4 at 0.6951 0.5445 0.1736; neighbours 1 B at 1.41 Å, 1 O at 1.47 Å, 1 Ba at 3.55 Å
O ×4 at 0.5334 0.4988 0.8002; neighbours 1 H at 0.98 Å, 1 B at 1.39 Å, 1 Ba at 2.70 Å
O ×4 at 0.3515 0.5907 0.8281; neighbours 1 B at 1.33 Å
O ×4 at 0.7401 0.6236 0.8160; neighbours 1 H at 0.98 Å, 1 O at 1.48 Å, 1 Ba at 2.79 Å
O ×4 at 0.0325 0.6353 0.1458; neighbours 2 H at 0.96–1.00 Å, 2 Ba at 2.91–3.14 Å
O ×4 at 0.6704 0.8789 0.7151; neighbours 1 O at 1.47 Å, 2 Ba at 2.58–2.69 Å
O ×4 at 0.2342 0.6251 0.9757; neighbours 2 H at 0.98 Å, 1 Ba at 2.58 Å
O ×4 at 0.2827 0.8154 0.1545; neighbours 1 H at 1.01 Å, 1 B at 1.35 Å, 1 Ba at 2.87 Å
O ×4 at 0.9147 0.6427 0.9117; neighbours 1 O at 1.48 Å, 1 Ba at 2.65 Å
Volume 216.9 Å³ per formula unit, formation energy −556 kcal/mol

### Ba11H6B26P2O58
Space group P2_1/c (No. 14), 206 atoms in the conventional cell
Cell: a = 6.872 Å, b = 13.585 Å, c = 25.476 Å, β = 90.16 °
Ba ×4 at 0.6589 0.3254 0.8023; neighbours 10 O at 2.63–3.09 Å
Ba ×4 at 0.3661 0.3265 0.6500; neighbours 10 O at 2.62–3.52 Å
Ba ×2 at 0.5000 0.5000 0.5000; neighbours 10 O at 2.72–3.05 Å
Ba ×4 at 0.3173 0.5222 0.9178; neighbours 10 O at 2.69–3.38 Å
Ba ×4 at 0.9819 0.5635 0.7261; neighbours 10 O at 2.55–3.20 Å
Ba ×4 at 0.1866 0.2195 0.9069; neighbours 11 O at 2.66–3.62 Å
B ×4 at 0.5161 0.5750 0.7404; neighbours 3 O at 1.35–1.38 Å
B ×4 at 0.3119 0.6587 0.8067; neighbours 4 O at 1.42–1.48 Å
B ×4 at 0.5169 0.0750 0.8585; neighbours 4 O at 1.45–1.50 Å
B ×4 at 0.7980 0.4794 0.6074; neighbours 4 O at 1.46–1.49 Å
B ×4 at 0.9836 0.6588 0.8527; neighbours 4 O at 1.43–1.51 Å
B ×4 at 0.1630 0.5317 0.6010; neighbours 4 O at 1.45–1.52 Å
B ×4 at 0.0166 0.4023 0.5438; neighbours 3 O at 1.36 Å
B ×4 at 0.8292 0.3129 0.6593; neighbours 3 O at 1.35–1.38 Å
B ×4 at 0.8494 0.5215 0.9024; neighbours 3 O at 1.36–1.38 Å
B ×4 at 0.6481 0.5862 0.8290; neighbours 4 O at 1.44–1.51 Å
B ×4 at 0.6561 0.1957 0.9207; neighbours 4 O at 1.45–1.52 Å
B ×4 at 0.7742 0.3669 0.9433; neighbours 3 O at 1.35–1.40 Å
B ×4 at 0.5035 0.2987 0.9975; neighbours 4 O at 1.44–1.50 Å
P ×4 at 0.1656 0.3466 0.7973; neighbours 4 O at 1.53–1.56 Å
H ×4 at 0.3461 0.7703 0.9470; neighbours 1 O at 0.97 Å
H ×4 at 0.2206 0.3258 0.0193; neighbours 1 O at 0.96 Å
H ×4 at 0.9247 0.1453 0.9780; neighbours 1 O at 1.00 Å
O ×4 at 0.9740 0.2636 0.6340; neighbours 2 B at 1.36–1.49 Å, 1 Ba at 2.85 Å
O ×4 at 0.5858 0.5660 0.6913; neighbours 2 B at 1.35–1.45 Å, 2 Ba at 2.86–3.62 Å
O ×4 at 0.7135 0.2671 0.6960; neighbours 2 B at 1.38–1.48 Å, 2 Ba at 2.78–2.85 Å
O ×4 at 0.3556 0.6304 0.7517; neighbours 2 B at 1.37–1.48 Å, 2 Ba at 2.80–2.99 Å
O ×4 at 0.4711 0.6367 0.8423; neighbours 2 B at 1.44 Å, 2 Ba at 2.69–2.82 Å
O ×4 at 0.5539 0.1792 0.8715; neighbours 2 B at 1.45–1.48 Å, 2 Ba at 2.74 Å
O ×4 at 0.1390 0.6119 0.8246; neighbours 2 B at 1.42 Å, 2 Ba at 2.81–2.93 Å
O ×4 at 0.9619 0.6036 0.9036; neighbours 2 B at 1.36–1.51 Å, 1 Ba at 2.70 Å
O ×4 at 0.6888 0.5110 0.8713; neighbours 2 B at 1.36–1.51 Å, 2 Ba at 2.82–3.08 Å
O ×4 at 0.8307 0.4272 0.5570; neighbours 2 B at 1.36–1.49 Å, 1 Ba at 2.87 Å
O ×4 at 0.2957 0.5230 0.6449; neighbours 2 B at 1.45–1.47 Å, 2 Ba at 2.72–3.04 Å
O ×4 at 0.0379 0.0450 0.8814; neighbours 2 B at 1.46 Å, 2 Ba at 2.66–2.75 Å
O ×4 at 0.2226 0.6117 0.5654; neighbours 2 B at 1.46–1.47 Å, 2 Ba at 2.95–3.25 Å
O ×4 at 0.0423 0.1569 0.0006; neighbours 1 H at 1.00 Å, 1 B at 1.37 Å, 1 Ba at 2.72 Å
O ×4 at 0.7766 0.4073 0.6501; neighbours 2 B at 1.35–1.47 Å, 2 Ba at 3.03–3.20 Å
O ×4 at 0.6154 0.5332 0.6006; neighbours 2 B at 1.46–1.50 Å, 3 Ba at 2.72–3.52 Å
O ×4 at 0.2833 0.3754 0.8476; neighbours 1 P at 1.56 Å, 3 Ba at 2.69–2.91 Å
O ×4 at 0.7862 0.2853 0.9130; neighbours 2 B at 1.35–1.52 Å, 2 Ba at 2.90–3.00 Å
O ×4 at 0.8046 0.6560 0.8237; neighbours 2 B at 1.43 Å, 2 Ba at 2.68–3.04 Å
O ×4 at 0.1777 0.0625 0.0690; neighbours 2 B at 1.37–1.52 Å, 2 Ba at 2.86–2.96 Å
O ×4 at 0.6254 0.5315 0.7794; neighbours 2 B at 1.38–1.47 Å, 2 Ba at 2.84–2.87 Å
O ×4 at 0.9044 0.4443 0.9345; neighbours 2 B at 1.38–1.40 Å, 1 Ba at 3.06 Å
O ×4 at 0.0773 0.2435 0.8071; neighbours 1 P at 1.55 Å, 3 Ba at 2.62–3.09 Å
O ×4 at 0.3084 0.3475 0.7510; neighbours 1 P at 1.54 Å, 2 Ba at 2.62–2.75 Å
O ×4 at 0.9937 0.4155 0.7879; neighbours 1 P at 1.53 Å, 2 Ba at 2.55–2.63 Å
O ×4 at 0.5205 0.2140 0.9638; neighbours 2 B at 1.44–1.46 Å, 2 Ba at 2.71–3.05 Å
O ×4 at 0.6420 0.3792 0.9821; neighbours 2 B at 1.35–1.50 Å, 2 Ba at 2.89–3.38 Å
O ×4 at 0.4592 0.7280 0.9473; neighbours 1 H at 0.97 Å, 1 B at 1.47 Å, 2 Ba at 3.05 Å
O ×4 at 0.3117 0.3475 0.9930; neighbours 1 H at 0.96 Å, 1 B at 1.48 Å, 2 Ba at 2.93–3.05 Å
Volume 1189.2 Å³ per formula unit, formation energy −6785 kcal/mol

### Ba3HoB3O9
Space group P6_3cm (No. 185), 96 atoms in the conventional cell
Cell: a = 9.383 Å, c = 17.542 Å
Ba ×6 at 0.6795 0.0000 0.3684; neighbours 9 O at 2.69–2.88 Å
Ba ×6 at 0.6546 0.0000 0.1298; neighbours 9 O at 2.64–2.91 Å
Ba ×4 at 0.6667 0.3333 0.7732; neighbours 9 O at 2.75–3.00 Å
Ba ×2 at 0.0000 0.0000 0.2193; neighbours 9 O at 2.76–2.90 Å
Ho ×4 at 0.6667 0.3333 0.4964; neighbours 6 O at 2.21–2.25 Å
Ho ×2 at 0.0000 0.0000 0.0019; neighbours 6 O at 2.23 Å
B ×6 at 0.6594 0.0000 0.9186; neighbours 3 O at 1.38 Å
B ×6 at 0.6672 0.0000 0.7484; neighbours 3 O at 1.38 Å
B ×6 at 0.6739 0.0000 0.5755; neighbours 3 O at 1.38 Å
O ×6 at 0.8056 0.0000 0.9287; neighbours 1 B at 1.38 Å, 1 Ho at 2.23 Å, 2 Ba at 2.83 Å
O ×12 at 0.1472 0.4868 0.4132; neighbours 1 B at 1.38 Å, 1 Ho at 2.25 Å, 3 Ba at 2.87–3.00 Å
O ×6 at 0.5196 0.0000 0.7481; neighbours 1 B at 1.38 Å, 4 Ba at 2.64–2.82 Å
O ×12 at 0.1475 0.3329 0.2489; neighbours 1 B at 1.38 Å, 4 Ba at 2.69–2.76 Å
O ×12 at 0.1466 0.4725 0.0706; neighbours 1 B at 1.38 Å, 1 Ho at 2.21 Å, 2 Ba at 2.86 Å
O ×6 at 0.8196 0.0000 0.5852; neighbours 1 B at 1.38 Å, 1 Ho at 2.24 Å, 3 Ba at 2.90–2.91 Å
Volume 222.9 Å³ per formula unit, formation energy −1208 kcal/mol
Same arrangement of atoms: Ba3LuB3O9, Ba3DyB3O9, Ba3YB3O9, Ba3TmB3O9

### Ba3HoB9O18
Space group P6_3/m (No. 176), 62 atoms in the conventional cell
Cell: a = 7.176 Å, c = 16.700 Å
Ba ×4 at 0.3333 0.6667 0.3700; neighbours 9 O at 2.70–2.98 Å
Ba ×2 at 0.0000 0.0000 0.2500; neighbours 12 O at 2.73–3.30 Å
Ho ×2 at 0.0000 0.0000 0.5000; neighbours 6 O at 2.26 Å
B ×12 at 0.8362 0.2853 0.4172; neighbours 3 O at 1.32–1.40 Å
B ×6 at 0.6212 0.1158 0.2500; neighbours 3 O at 1.32–1.41 Å
O ×6 at 0.8332 0.2902 0.2500; neighbours 2 B at 1.40 Å, 1 Ba at 2.87 Å
O ×6 at 0.3315 0.4144 0.2500; neighbours 1 B at 1.32 Å, 3 Ba at 2.70–2.73 Å
O ×12 at 0.9981 0.2466 0.4167; neighbours 1 B at 1.32 Å, 1 Ho at 2.26 Å, 2 Ba at 2.87–3.30 Å
O ×12 at 0.6204 0.1226 0.4182; neighbours 2 B at 1.40 Å, 1 Ba at 2.98 Å
Volume 372.4 Å³ per formula unit, formation energy −2184 kcal/mol
Same arrangement of atoms: Ba3TbB9O18, Ba3PrB9O18, Ba3TmB9O18, Ba3BiB9O18